Relaxed crystal structures (computed, machine-learned potential, ±0.05 eV per atom)

### Rb2ZnBr4
Space group P2_1/c (No. 14), 28 atoms in the conventional cell
Cell: a = 7.470 Å, b = 9.517 Å, c = 15.033 Å, β = 117.67 °
Rb ×4 at 0.6299 0.3818 0.8958; neighbours 8 Br at 3.41–4.04 Å
Rb ×4 at 0.0411 0.9907 0.8231; neighbours 9 Br at 3.39–4.36 Å
Zn ×4 at 0.3293 0.2766 0.5781; neighbours 4 Br at 2.38–2.41 Å
Br ×4 at 0.3112 0.9738 0.0771; neighbours 1 Zn at 2.38 Å, 4 Rb at 3.39–4.36 Å
Br ×4 at 0.1154 0.3324 0.9186; neighbours 1 Zn at 2.41 Å, 5 Rb at 3.49–4.04 Å
Br ×4 at 0.6664 0.3109 0.1315; neighbours 1 Zn at 2.41 Å, 4 Rb at 3.48–3.57 Å
Br ×4 at 0.2318 0.1910 0.6999; neighbours 1 Zn at 2.41 Å, 4 Rb at 3.40–3.63 Å
Volume 236.6 Å³ per formula unit, formation energy -11.73 eV per formula unit

### KLaNb2O6
Space group Fm-3m (No. 225), 40 atoms in the conventional cell
Cell: a = 8.013 Å
K ×4 at 0.5000 0.5000 0.0000; neighbours 12 O at 2.83 Å
La ×4 at 0.5000 0.5000 0.5000; neighbours 12 O at 2.83 Å
Nb ×8 at 0.7500 0.7500 0.2500; neighbours 6 O at 2.00 Å
O ×24 at 0.7500 0.7500 0.5000; neighbours 2 Nb at 2.00 Å, 2 La at 2.83 Å, 2 K at 2.83 Å
Volume 128.6 Å³ per formula unit, formation energy -29.42 eV per formula unit
Same arrangement of atoms: BaLaFe2O6, KLaSn2O6, NaEuNb2O6, KNdZr2O6

### LaTi2Al20
Space group Fd-3m (No. 227), 184 atoms in the conventional cell, origin choice 2
Cell: a = 14.671 Å
La ×8 at 0.3750 0.8750 0.3750; neighbours 16 Al at 3.18–3.25 Å
Ti ×16 at 0.5000 0.7500 0.7500; neighbours 12 Al at 2.60–2.84 Å
Al ×48 at 0.3750 0.8750 0.7375; neighbours 2 Ti at 2.60 Å, 10 Al at 2.74–2.88 Å
Al ×96 at 0.1744 0.8090 0.3090; neighbours 8 Al at 2.74–2.95 Å, 1 Ti at 2.84 Å, 1 La at 3.25 Å
Al ×16 at 0.5000 0.7500 0.2500; neighbours 2 La at 3.18 Å
Volume 394.7 Å³ per formula unit, formation energy -5.83 eV per formula unit
Same arrangement of atoms: UCr2Al20, YCr2Al20, CeCo2Al20, SmV2Al20


Mixtures of solids and their lowest-energy products at 0 K

RbBr + BBr3: no products of lower energy found
Ac2S3 + 3 Eu = 2 Ac + 3 EuS   −56 ± 16 kcal/mol
2 PbS2 + Re = 2 PbS + ReS2   −46 ± 6 kcal/mol
MnBr2 + PaBr5: no products of lower energy found
SiS2 + 4 Na = Si + 2 Na2S   −123 ± 6 kcal/mol
3 PtI4 + 4 La = 3 Pt + 4 LaI3   −600 ± 9 kcal/mol
Al2O3 + Sb2O5 = 2 AlSbO4   −29 ± 5 kcal/mol
PtO2 + B2O3: no products of lower energy found
2 Hg2F2 + Tc = 4 Hg + TcF4   −1 ± 4 kcal/mol
MnBr2 + BBr3: no products of lower energy found


Solid-state reactions, energies at 0 K

RbBr + AgCl ⟶ RbCl + AgBr   -0.14 ± 0.03 eV
3 SrS + Al2Se3 ⟶ 3 SrSe + Al2S3   -0.72 ± 0.3 eV
4 LuI3 + 3 ZrO2 ⟶ 2 Lu2O3 + 3 ZrI4   2.08 ± 0.4 eV
YI3 + NdBr3 ⟶ YBr3 + NdI3   0.47 ± 0.06 eV
3 SrSe + 2 AlI3 ⟶ 3 SrI2 + Al2Se3   -2.36 ± 0.4 eV
KI + RbCl ⟶ KCl + RbI   -0.06 ± 0.03 eV